## Reactions of solids, 0 K (calculated)

3 CaF2 + Lu2Se3 → 3 CaSe + 2 LuF3   3 ± 10 kcal/mol
2 Lu2O3 + 3 HfF4 → 4 LuF3 + 3 HfO2   -106 ± 10 kcal/mol
2 Al2Se3 + 3 HfO2 → 2 Al2O3 + 3 HfSe2   -76 ± 13 kcal/mol
2 KF + BeBr2 → 2 KBr + BeF2   -76 ± 1.2 kcal/mol
2 AgI + MgO → Ag2O + MgI2   78 ± 2 kcal/mol
Li2Te + BaS → Li2S + BaTe   -8 ± 3 kcal/mol

---

3 K2Se + 2 LaCl3 -> 6 KCl + La2Se3   -4.86 ± 0.5 eV
Li2O + 2 RbF -> 2 LiF + Rb2O   1.58 ± 0.12 eV

---

Sc2S3 + Nd2O3 -> Sc2O3 + Nd2S3
Formation energies (kcal/mol): Sc2S3 -255.36; Nd2O3 -431.79; Sc2O3 -459.49; Nd2S3 -279.20.
ΔE = 1×(-459.49) + 1×(-279.20) − 1×(-255.36) − 1×(-431.79) ≈ -52 ± 5 kcal/mol

3 Cs2S + Lu2Te3 -> 3 Cs2Te + Lu2S3
Formation energies (kcal/mol): Cs2S -86.3; Lu2Te3 -181.9; Cs2Te -84.7; Lu2S3 -269.6.
ΔE = 3×(-84.7) + 1×(-269.6) − 3×(-86.3) − 1×(-181.9) ≈ -83 ± 10 kcal/mol

3 Li2O + 2 GdCl3 -> 6 LiCl + Gd2O3
Formation energies (kcal/mol): Li2O -143.6; GdCl3 -242.8; LiCl -98.0; Gd2O3 -439.6.
ΔE = 6×(-98.0) + 1×(-439.6) − 3×(-143.6) − 2×(-242.8) ≈ -111 ± 7 kcal/mol

Li2Se + SrCl2 -> 2 LiCl + SrSe
Formation energies (kcal/mol): Li2Se -101; SrCl2 -200; LiCl -98; SrSe -110.
ΔE = 2×(-98) + 1×(-110) − 1×(-101) − 1×(-200) = -5 ± 4 kcal/mol

3 Rb2Se + 2 LuCl3 -> 6 RbCl + Lu2Se3
Formation energies (kcal/mol): Rb2Se -86.4; LuCl3 -227.8; RbCl -104.2; Lu2Se3 -244.4.
ΔE = 6×(-104.2) + 1×(-244.4) − 3×(-86.4) − 2×(-227.8) ≈ -155 ± 12 kcal/mol

2 CsCl + BaTe -> Cs2Te + BaCl2
Formation energies (kcal/mol): CsCl -106.1; BaTe -96.9; Cs2Te -84.7; BaCl2 -206.8.
ΔE = 1×(-84.7) + 1×(-206.8) − 2×(-106.1) − 1×(-96.9) ≈ 18 ± 4 kcal/mol

Li2S + CaBr2 -> 2 LiBr + CaS
Formation energies (kcal/mol): Li2S -106.9; CaBr2 -160.6; LiBr -82.4; CaS -113.6.
ΔE = 2×(-82.4) + 1×(-113.6) − 1×(-106.9) − 1×(-160.6) ≈ -11 ± 3 kcal/mol

6 MgF2 + Hf3N4 -> 2 Mg3N2 + 3 HfF4
Formation energies (kcal/mol): MgF2 -269.4; Hf3N4 -284.7; Mg3N2 -104.6; HfF4 -463.9.
ΔE = 2×(-104.6) + 3×(-463.9) − 6×(-269.4) − 1×(-284.7) ≈ 300 ± 20 kcal/mol

2 GaF3 + Nd2Se3 -> Ga2Se3 + 2 NdF3
Formation energies (kcal/mol): GaF3 -271.3; Nd2Se3 -254.3; Ga2Se3 -85.6; NdF3 -406.1.
ΔE = 1×(-85.6) + 2×(-406.1) − 2×(-271.3) − 1×(-254.3) ≈ -101 ± 9 kcal/mol

3 MgO + Gd2Te3 -> 3 MgTe + Gd2O3
Formation energies (kcal/mol): MgO -144.29; Gd2Te3 -188.96; MgTe -49.60; Gd2O3 -439.56.
ΔE = 3×(-49.60) + 1×(-439.56) − 3×(-144.29) − 1×(-188.96) ≈ 33 ± 8 kcal/mol

---

2 ScF3 + Y2O3 -> Sc2O3 + 2 YF3
Formation energies (kJ/mol): ScF3 -1652.7; Y2O3 -1923.9; Sc2O3 -1922.5; YF3 -1734.3.
ΔE = 1×(-1922.5) + 2×(-1734.3) − 2×(-1652.7) − 1×(-1923.9) ≈ -162 ± 20 kJ/mol

2 AgF + ZnSe -> Ag2Se + ZnF2
Formation energies (kJ/mol): AgF -204; ZnSe -178; Ag2Se -41; ZnF2 -773.
ΔE = 1×(-41) + 1×(-773) − 2×(-204) − 1×(-178) = -228 ± 17 kJ/mol

3 Ag2Se + Y2Te3 -> 3 Ag2Te + Y2Se3
Formation energies (kJ/mol): Ag2Se -41.4183; Y2Te3 -811.7649; Ag2Te -32.9488; Y2Se3 -1059.6743.
ΔE = 3×(-32.9488) + 1×(-1059.6743) − 3×(-41.4183) − 1×(-811.7649) ≈ -223 ± 40 kJ/mol

3 Na2Se + 2 ScN -> 2 Na3N + Sc2Se3
Formation energies (kJ/mol): Na2Se -367; ScN -412; Na3N 79; Sc2Se3 -950.
ΔE = 2×(79) + 1×(-950) − 3×(-367) − 2×(-412) = 1133 ± 40 kJ/mol

2 NdCl3 + Gd2S3 -> Nd2S3 + 2 GdCl3
Formation energies (kJ/mol): NdCl3 -1038; Gd2S3 -1155; Nd2S3 -1168; GdCl3 -1016.
ΔE = 1×(-1168) + 2×(-1016) − 2×(-1038) − 1×(-1155) = 31 ± 30 kJ/mol

AlBr3 + NdCl3 -> AlCl3 + NdBr3
Formation energies (kJ/mol): AlBr3 -497.32; NdCl3 -1037.63; AlCl3 -710.69; NdBr3 -841.68.
ΔE = 1×(-710.69) + 1×(-841.68) − 1×(-497.32) − 1×(-1037.63) ≈ -17 ± 6 kJ/mol